## Polymorphs of NbRu3 (calculated, from a machine-learned potential, ±0.6 kcal/mol)

a) P6_3/mmc, 57.7 Å³ per formula unit, energy above the lowest 0.0 kcal/mol
   Nb: 12 Ru at 2.71–2.76 Å, 6 Nb at 3.86 Å
   Ru: 8 Ru at 2.70–2.78 Å, 4 Nb at 2.71–2.76 Å
b) Pm-3m, 57.6 Å³ per formula unit, energy above the lowest 0.0 kcal/mol
   Nb: 12 Ru at 2.73 Å, 6 Nb at 3.86 Å
   Ru: 4 Nb at 2.73 Å, 8 Ru at 2.73 Å
c) P-6m2, 58.1 Å³ per formula unit, energy above the lowest 16.4 kcal/mol
   Nb: 6 Nb at 2.74 Å, 6 Ru at 2.84 Å
   Ru: 12 Ru at 2.62–2.74 Å
   Ru: 9 Ru at 2.62–2.74 Å, 3 Nb at 2.84 Å

* * *

## Polymorphs of NbS (±0.3 kcal/mol)

A) P-6m2, 30.7 Å³ per formula unit, relative energy 1.6 kcal/mol
   Nb: 6 S at 2.51 Å
   S: 6 Nb at 2.51 Å
B) P6_3/mmc, 30.8 Å³ per formula unit, relative energy 0.0 kcal/mol
   Nb: 6 S at 2.51 Å
   S: 6 Nb at 2.51 Å